## Relaxed crystal structures (computed, ±0.05 eV per atom)

### Ho5Ge3
Space group P6_3/mcm (No. 193), 16 atoms in the conventional cell
Cell: a = 8.382 Å, c = 6.286 Å
Ho ×4 at 0.6667 0.3333 0.0000; neighbours 6 Ge at 3.02 Å, 8 Ho at 3.14–3.60 Å
Ho ×6 at 0.7562 0.7562 0.7500; neighbours 5 Ge at 2.89–3.39 Å, 10 Ho at 3.54–3.75 Å
Ge ×6 at 0.3941 0.3941 0.7500; neighbours 9 Ho at 2.89–3.39 Å
Volume 191.2 Å³ per formula unit, formation energy -7.24 eV per formula unit
Same arrangement of atoms: Ce5Sn3, Ba5Sb3, Sm5Sn3, Nd5Ge3

### Ho2Ge3
Space group P-6m2 (No. 187), 5 atoms in the conventional cell
Cell: a = 4.308 Å, c = 7.023 Å
Ho ×2 at 0.3333 0.6667 0.2318; neighbours 9 Ge at 2.97–3.12 Å, 8 Ho at 3.26–4.31 Å
Ge ×1 at 0.6667 0.3333 0.5000; neighbours 3 Ge at 2.49 Å, 6 Ho at 3.12 Å
Ge ×1 at 0.0000 0.0000 0.0000; neighbours 6 Ho at 2.97 Å
Ge ×1 at 0.0000 0.0000 0.5000; neighbours 3 Ge at 2.49 Å, 6 Ho at 3.12 Å
Volume 112.9 Å³ per formula unit, formation energy -2.73 eV per formula unit
Same arrangement of atoms: Sc2Si3, U2Ge3

### Ho5Ge4
Space group Pnma (No. 62), 36 atoms in the conventional cell
Cell: a = 7.528 Å, b = 14.509 Å, c = 7.614 Å
Ho ×4 at 0.7897 0.7500 0.0008; neighbours 6 Ge at 2.92–3.09 Å, 8 Ho at 3.39–3.57 Å
Ho ×8 at 0.4732 0.5994 0.8217; neighbours 7 Ge at 2.94–3.55 Å, 11 Ho at 3.45–4.38 Å
Ho ×8 at 0.8768 0.3825 0.8390; neighbours 6 Ge at 2.84–2.99 Å, 11 Ho at 3.39–4.59 Å
Ge ×4 at 0.4198 0.7500 0.1149; neighbours 1 Ge at 2.68 Å, 8 Ho at 2.92–3.15 Å
Ge ×4 at 0.6697 0.7500 0.6362; neighbours 1 Ge at 2.68 Å, 8 Ho at 2.92–3.18 Å
Ge ×8 at 0.7177 0.4558 0.5318; neighbours 8 Ho at 2.84–3.55 Å
Volume 207.9 Å³ per formula unit, formation energy -8.75 eV per formula unit

### Ho3Ge5
Space group Fdd2 (No. 43), 64 atoms in the conventional cell
Cell: a = 5.691 Å, b = 17.079 Å, c = 13.614 Å
Ho ×8 at 0.5000 0.0000 0.4983; neighbours 10 Ge at 2.93–3.44 Å, 8 Ho at 3.89–4.10 Å
Ho ×16 at 0.7643 0.4180 0.2406; neighbours 10 Ge at 2.90–3.43 Å, 8 Ho at 3.88–4.11 Å
Ge ×8 at 0.5000 0.0000 0.0498; neighbours 2 Ge at 2.56 Å, 6 Ho at 2.93–3.24 Å
Ge ×16 at 0.3115 0.4355 0.3439; neighbours 2 Ge at 2.54–2.61 Å, 6 Ho at 2.90–3.44 Å
Ge ×16 at 0.2490 0.4127 0.1614; neighbours 3 Ge at 2.54–2.61 Å, 6 Ho at 2.96–3.13 Å
Volume 165.4 Å³ per formula unit, formation energy -6.31 eV per formula unit

### Ho2InGe2
Space group P4/mbm (No. 127), 10 atoms in the conventional cell
Cell: a = 7.236 Å, c = 4.158 Å
Ho ×4 at 0.3230 0.8230 0.5000; neighbours 6 Ge at 2.92–3.03 Å, 4 In at 3.38 Å, 7 Ho at 3.62–4.16 Å
In ×2 at 0.5000 0.5000 0.0000; neighbours 4 Ge at 2.87 Å, 8 Ho at 3.38 Å
Ge ×4 at 0.1228 0.6228 0.0000; neighbours 1 Ge at 2.51 Å, 2 In at 2.87 Å, 6 Ho at 2.92–3.03 Å
Volume 108.8 Å³ per formula unit, formation energy -4.12 eV per formula unit
Same arrangement of atoms: MgDy2Si2, MgEr2Ge2, MgHo2Ge2, Er2CdGe2

### Ho4Ir13Ge9
Space group Pmmn (No. 59), 52 atoms in the conventional cell, origin choice 2
Cell: a = 3.936 Å, b = 11.180 Å, c = 19.274 Å
Ho ×2 at 0.2500 0.2500 0.0226; neighbours 10 Ir at 3.02–3.47 Å, 6 Ge at 3.07 Å, 4 Ho at 3.94–4.14 Å
Ho ×4 at 0.7500 0.9403 0.7929; neighbours 6 Ge at 3.05–3.12 Å, 10 Ir at 3.13–3.51 Å, 4 Ho at 3.94–4.26 Å
Ho ×2 at 0.7500 0.2500 0.4810; neighbours 6 Ge at 3.04–3.08 Å, 12 Ir at 3.11–3.49 Å, 2 Ho at 3.94 Å
Ge ×4 at 0.2500 0.9363 0.9184; neighbours 5 Ir at 2.38–2.46 Å, 4 Ho at 3.08–3.12 Å
Ge ×2 at 0.7500 0.7500 0.3990; neighbours 6 Ir at 2.43–2.57 Å, 2 Ho at 3.04 Å
Ge ×2 at 0.2500 0.7500 0.0999; neighbours 7 Ir at 2.46–2.54 Å, 2 Ho at 3.07 Å
Ge ×4 at 0.7500 0.5711 0.5845; neighbours 7 Ir at 2.40–2.60 Å, 2 Ho at 3.08 Å
Ge ×2 at 0.7500 0.2500 0.2653; neighbours 5 Ir at 2.39–2.47 Å, 4 Ho at 3.11 Å
Ge ×4 at 0.2500 0.1191 0.7312; neighbours 6 Ir at 2.44–2.58 Å, 2 Ho at 3.05 Å
Ir ×4 at 0.2500 0.9497 0.0459; neighbours 4 Ge at 2.44–2.46 Å, 4 Ir at 2.84–2.88 Å, 4 Ho at 3.26–3.39 Å
Ir ×4 at 0.2500 0.4403 0.5399; neighbours 4 Ge at 2.40–2.60 Å, 5 Ir at 2.79–2.91 Å, 3 Ho at 3.11–3.49 Å
Ir ×4 at 0.2500 0.6227 0.3550; neighbours 5 Ge at 2.46–2.58 Å, 6 Ir at 2.84–2.92 Å, 2 Ho at 3.47–3.51 Å
Ir ×2 at 0.2500 0.2500 0.3423; neighbours 4 Ge at 2.45–2.47 Å, 4 Ir at 2.84 Å, 4 Ho at 3.32–3.36 Å
Ir ×2 at 0.7500 0.2500 0.1412; neighbours 3 Ge at 2.38 Å, 6 Ho at 3.02–3.16 Å
Ir ×2 at 0.7500 0.2500 0.7727; neighbours 5 Ge at 2.46–2.58 Å, 6 Ir at 2.84–2.91 Å, 2 Ho at 3.48 Å
Ir ×4 at 0.2500 0.9332 0.6645; neighbours 4 Ge at 2.44–2.50 Å, 5 Ir at 2.79–2.92 Å, 3 Ho at 3.16–3.47 Å
Ir ×4 at 0.7500 0.8735 0.1423; neighbours 4 Ge at 2.43–2.54 Å, 5 Ir at 2.76–2.91 Å, 3 Ho at 3.13–3.47 Å
Volume 424.1 Å³ per formula unit, formation energy -18.18 eV per formula unit


Ho5Ir4Ge10
Space group P4/mbm (No. 127), 38 atoms in the conventional cell
Cell: a = 12.835 Å, c = 4.288 Å
Ho ×2 at 0.0000 0.0000 0.0000
Ho ×4 at 0.1735 0.6735 0.5000
Ho ×4 at 0.3844 0.8844 0.5000
Ge ×8 at 0.9949 0.1557 0.5000
Ge ×8 at 0.3001 0.3361 0.0000
Ge ×4 at 0.9331 0.4331 0.0000
Ir ×8 at 0.2541 0.5201 0.0000
Volume 353.3 Å³ per formula unit, formation energy -16.12 eV per formula unit

---

MgHo2Ge2
Space group P4/mbm (No. 127), 10 atoms in the conventional cell
Cell: a = 7.178 Å, c = 4.187 Å
Ho ×4 at 0.8236 0.6764 0.5000
Mg ×2 at 0.5000 0.5000 0.0000
Ge ×4 at 0.1240 0.6240 0.0000
Volume 107.9 Å³ per formula unit, formation energy -4.35 eV per formula unit

---

MgHo8Ge8O28
Space group P1 (No. 1), 45 atoms in the conventional cell
Cell: a = 6.738 Å, b = 6.855 Å, c = 12.608 Å, α = 89.50 °, β = 89.31 °, γ = 89.56 °
Ho ×1 at 0.6173 0.1573 0.8957
Ho ×1 at 0.9140 0.6649 0.8890
Ho ×1 at 0.1123 0.6015 0.6140
Ho ×1 at 0.1251 0.3474 0.3569
Ho ×1 at 0.3648 0.8401 0.3660
Ho ×1 at 0.6420 0.9030 0.6490
Ho ×1 at 0.8373 0.3623 0.1172
Ho ×1 at 0.3276 0.1169 0.1224
Mg ×1 at 0.6056 0.5417 0.4927
Ge ×1 at 0.3295 0.5855 0.1140
Ge ×1 at 0.5983 0.2609 0.3677
Ge ×1 at 0.6771 0.4417 0.6866
Ge ×1 at 0.8202 0.8972 0.1333
Ge ×1 at 0.0863 0.1675 0.8675
Ge ×1 at 0.8906 0.8477 0.3885
Ge ×1 at 0.1521 0.0996 0.6046
Ge ×1 at 0.3961 0.6641 0.8610
O ×1 at 0.1849 0.6452 0.7864
O ×1 at 0.9573 0.9345 0.5995
O ×1 at 0.1945 0.3103 0.5299
O ×1 at 0.9263 0.3423 0.9293
O ×1 at 0.0672 0.6603 0.4154
O ×1 at 0.8295 0.6409 0.7237
O ×1 at 0.5744 0.4796 0.8535
O ×1 at 0.4753 0.5775 0.6324
O ×1 at 0.7578 0.8390 0.2662
O ×1 at 0.5154 0.4119 0.0941
O ×1 at 0.2643 0.6751 0.9853
O ×1 at 0.0102 0.0654 0.1288
O ×1 at 0.6721 0.8158 0.4646
O ×1 at 0.6437 0.0513 0.0716
O ×1 at 0.2977 0.1529 0.9438
O ×1 at 0.9168 0.9795 0.8760
O ×1 at 0.5353 0.8684 0.8277
O ×1 at 0.8455 0.6811 0.0649
O ×1 at 0.8062 0.3484 0.2868
O ×1 at 0.3454 0.7957 0.1888
O ×1 at 0.1527 0.4248 0.1696
O ×1 at 0.6517 0.1971 0.7215
O ×1 at 0.0661 0.0292 0.3791
O ×1 at 0.3405 0.9292 0.5716
O ×1 at 0.8269 0.4296 0.5676
O ×1 at 0.4009 0.1464 0.2915
O ×1 at 0.1518 0.2162 0.7337
O ×1 at 0.4360 0.5102 0.3706
Volume 582.3 Å³ per formula unit, formation energy -129.87 eV per formula unit

---

MgHo6Ge2S14
Space group P3 (No. 143), 23 atoms in the conventional cell
Cell: a = 9.742 Å, c = 5.734 Å
Ho ×3 at 0.3056 0.1980 0.2551
Ho ×3 at 0.0254 0.4691 0.7609
Mg ×1 at 0.6667 0.3333 0.4696
Ge ×1 at 0.0000 0.0000 0.8346
Ge ×1 at 0.3333 0.6667 0.3427
S ×1 at 0.0000 0.0000 0.4558
S ×1 at 0.3333 0.6667 0.9629
S ×3 at 0.7636 0.8518 0.9955
S ×3 at 0.5701 0.8140 0.5019
S ×3 at 0.5105 0.0800 0.2246
S ×3 at 0.8206 0.5864 0.7076
Volume 471.3 Å³ per formula unit, formation energy -42.83 eV per formula unit